## Crystal structures (computed, ±0.05 eV/atom)

MgMn2H2P2O10
Space group P1 (No. 1), 17 atoms in the conventional cell
Cell: a = 5.139 Å, b = 5.445 Å, c = 7.125 Å, α = 109.88 °, β = 105.06 °, γ = 100.48 °
Mg ×1 at 0.9220 0.5610 0.1640; neighbours 5 O at 1.96–2.10 Å
Mn ×1 at 0.5051 0.5017 0.5029; neighbours 6 O at 1.87–2.20 Å
Mn ×1 at 0.9876 0.9987 0.9864; neighbours 6 O at 1.83–2.22 Å
P ×1 at 0.5632 0.8723 0.2373; neighbours 4 O at 1.51–1.57 Å
P ×1 at 0.4197 0.1356 0.7600; neighbours 4 O at 1.52–1.54 Å
H ×1 at 0.0036 0.2669 0.3511; neighbours 1 O at 0.99 Å
H ×1 at 0.0177 0.6974 0.6653; neighbours 1 O at 0.98 Å
O ×1 at 0.8667 0.6857 0.7254; neighbours 1 H at 0.98 Å, 2 Mn at 1.90–1.92 Å
O ×1 at 0.6839 0.1707 0.3864; neighbours 1 P at 1.51 Å, 1 Mn at 2.18 Å
O ×1 at 0.3504 0.3263 0.6506; neighbours 1 P at 1.53 Å, 1 Mn at 1.87 Å
O ×1 at 0.7071 0.8114 0.0659; neighbours 1 P at 1.56 Å, 1 Mn at 1.93 Å, 1 Mg at 2.09 Å
O ×1 at 0.2441 0.7877 0.1399; neighbours 1 P at 1.52 Å, 1 Mg at 1.96 Å, 1 Mn at 2.22 Å
O ×1 at 0.7359 0.2319 0.8921; neighbours 1 P at 1.54 Å, 1 Mg at 1.98 Å, 1 Mn at 2.11 Å
O ×1 at 0.2731 0.1759 0.9270; neighbours 1 P at 1.54 Å, 1 Mn at 1.83 Å
O ×1 at 0.6561 0.6719 0.3367; neighbours 1 P at 1.57 Å, 1 Mn at 1.96 Å, 1 Mg at 2.10 Å
O ×1 at 0.3211 0.8376 0.6017; neighbours 1 P at 1.52 Å, 1 Mn at 2.20 Å
O ×1 at 0.1219 0.3215 0.2740; neighbours 1 H at 0.99 Å, 2 Mn at 2.01–2.03 Å, 1 Mg at 2.03 Å
Volume 172.8 Å³ per formula unit, formation energy -2.265 eV/atom

MgMnRe2H2O10
Space group C2/m (No. 12), 32 atoms in the conventional cell
Cell: a = 14.732 Å, b = 5.613 Å, c = 5.851 Å, β = 108.17 °
Mg ×2 at 0.0000 0.5000 0.5000; neighbours 6 O at 1.94–2.15 Å
Mn ×2 at 0.0000 0.5000 0.0000; neighbours 6 O at 1.97–2.35 Å
Re ×4 at 0.3551 0.5000 0.1864; neighbours 4 O at 1.70–1.76 Å
H ×4 at 0.1608 0.5000 0.3751; neighbours 1 O at 0.96 Å
O ×8 at 0.4285 0.7533 0.2202; neighbours 1 Re at 1.76 Å, 1 Mg at 2.15 Å, 1 Mn at 2.35 Å
O ×4 at 0.2992 0.5000 0.4008; neighbours 1 Re at 1.70 Å
O ×4 at 0.2724 0.5000 0.9072; neighbours 1 Re at 1.71 Å
O ×4 at 0.0923 0.5000 0.3259; neighbours 1 H at 0.96 Å, 1 Mg at 1.94 Å, 1 Mn at 1.97 Å
Volume 229.8 Å³ per formula unit, formation energy -1.728 eV/atom

MgMo2H4O8
Space group P1 (No. 1), 15 atoms in the conventional cell
Cell: a = 4.026 Å, b = 6.375 Å, c = 6.451 Å, α = 65.60 °, β = 84.46 °, γ = 86.89 °
Mg ×1 at 0.8007 0.4751 0.3774; neighbours 6 O at 2.02–2.29 Å
Mo ×1 at 0.7109 0.1665 0.8525; neighbours 6 O at 1.72–2.39 Å, 1 Mo at 2.67 Å
Mo ×1 at 0.2953 0.8507 0.1540; neighbours 6 O at 1.69–2.33 Å, 1 Mo at 2.67 Å
H ×1 at 0.7118 0.1304 0.3045; neighbours 1 O at 0.97 Å
H ×1 at 0.2010 0.8376 0.7134; neighbours 1 O at 0.97 Å
H ×1 at 0.4844 0.3424 0.1872; neighbours 1 O at 1.00 Å
H ×1 at 0.4663 0.6458 0.8032; neighbours 1 O at 0.98 Å
O ×1 at 0.7172 0.4751 0.7005; neighbours 1 Mo at 1.80 Å, 1 Mg at 2.08 Å
O ×1 at 0.2979 0.5189 0.3121; neighbours 1 Mo at 1.93 Å, 2 Mg at 2.02–2.09 Å
O ×1 at 0.7946 0.8320 0.1223; neighbours 3 Mo at 2.00–2.16 Å, 1 Mg at 2.19 Å
O ×1 at 0.2162 0.1563 0.8925; neighbours 3 Mo at 1.98–2.07 Å
O ×1 at 0.7656 0.0934 0.6233; neighbours 1 Mo at 1.72 Å, 1 Mg at 2.29 Å
O ×1 at 0.2473 0.9415 0.3671; neighbours 1 Mo at 1.69 Å
O ×1 at 0.7059 0.2729 0.1671; neighbours 2 H at 0.97–1.00 Å, 1 Mg at 2.29 Å, 1 Mo at 2.39 Å
O ×1 at 0.2992 0.7379 0.8526; neighbours 2 H at 0.97–0.98 Å, 1 Mo at 2.33 Å
Volume 150.1 Å³ per formula unit, formation energy -1.672 eV/atom

MgMo2HO6
Space group Pm (No. 6), 10 atoms in the conventional cell
Cell: a = 3.780 Å, b = 3.989 Å, c = 7.149 Å, β = 103.29 °
Mg ×1 at 0.3251 0.0000 0.4749; neighbours 6 O at 1.95–2.50 Å
Mo ×1 at 0.0958 0.5000 0.1251; neighbours 6 O at 1.89–2.11 Å, 2 Mo at 2.84 Å
Mo ×1 at 0.9731 0.0000 0.8344; neighbours 6 O at 1.89–2.20 Å, 2 Mo at 2.84 Å
H ×1 at 0.0088 0.5000 0.4751; neighbours 1 O at 0.97 Å
O ×1 at 0.9721 0.5000 0.8332; neighbours 3 Mo at 1.99–2.03 Å
O ×1 at 0.1142 0.0000 0.1508; neighbours 3 Mo at 2.00–2.20 Å, 1 Mg at 2.27 Å
O ×1 at 0.6005 0.5000 0.1323; neighbours 2 Mo at 1.89 Å
O ×1 at 0.4730 0.0000 0.8342; neighbours 2 Mo at 1.89 Å, 1 Mg at 2.50 Å
O ×1 at 0.2317 0.5000 0.4286; neighbours 1 H at 0.97 Å, 2 Mg at 2.04 Å, 1 Mo at 2.11 Å
O ×1 at 0.8545 0.0000 0.5600; neighbours 1 Mo at 1.91 Å, 2 Mg at 1.95–2.01 Å
Volume 104.9 Å³ per formula unit, formation energy -2.002 eV/atom